# Reactions of solids, 0 K (calculated, machine-learned potential)

3 Cs2O + 2 AlCl3 → 6 CsCl + Al2O3   -1909 ± 30 kJ/mol
MgO + BaSe → MgSe + BaO   219 ± 12 kJ/mol
Sr3N2 + 2 LuF3 → 3 SrF2 + 2 LuN   -816 ± 40 kJ/mol
3 CdO + 2 GaCl3 → 3 CdCl2 + Ga2O3   -467 ± 20 kJ/mol
3 MgBr2 + 2 ScI3 → 3 MgI2 + 2 ScBr3   14 ± 12 kJ/mol
YF3 + LuCl3 → YCl3 + LuF3   -14 ± 6 kJ/mol
3 BaTe + 2 NdBr3 → 3 BaBr2 + Nd2Te3   -174 ± 40 kJ/mol
2 GaCl3 + Y2Se3 → Ga2Se3 + 2 YCl3   -290 ± 40 kJ/mol
2 GaI3 + Lu2Te3 → Ga2Te3 + 2 LuI3   -102 ± 40 kJ/mol
3 Cs2S + Al2Te3 → 3 Cs2Te + Al2S3   -346 ± 40 kJ/mol

# Mixtures of solids and their lowest-energy products at 0 K

3 Cs2O + Sb2O3 ⟶ 2 Cs3SbO3   -143 ± 5 kcal/mol
3 Ag2S + 2 Er ⟶ 6 Ag + Er2S3   -255 ± 9 kcal/mol
BiF3 + Dy ⟶ Bi + DyF3   -188 ± 2 kcal/mol
MgF2 + IrF3: no products of lower energy found

# Cs3JO3 in P2_1/c (No. 14): J = Ga, In and Tl (±3 kJ/mol per atom)

compound	a (Å)	b (Å)	c (Å)	β (°)	volume per formula unit (Å³)	J–O distance (Å)	formation energy (kJ/mol)
Cs3GaO3	8.015	7.021	11.290	96.3	157.9	1.84	-1232
Cs3InO3	8.090	7.260	11.699	95.2	171.1	2.03	-1091
Cs3TlO3	8.184	7.285	11.789	94.6	175.1	2.11	-881

# Reactions of solids, 0 K

Cs2O + Ag2S -> Cs2S + Ag2O   -0.28 ± 0.14 eV
3 Li2O + 2 LuF3 -> 6 LiF + Lu2O3   -4.84 ± 0.3 eV
Zn3N2 + 2 GaBr3 -> 3 ZnBr2 + 2 GaN   -4.72 ± 0.4 eV
Ag2O + ZnF2 -> 2 AgF + ZnO   0.48 ± 0.1 eV
4 KCl + HfTe2 -> 2 K2Te + HfCl4   3.57 ± 0.3 eV
2 Li3N + 3 ZnS -> 3 Li2S + Zn3N2   -4.38 ± 0.5 eV
Rb2Se + BaS -> Rb2S + BaSe   0.23 ± 0.15 eV
2 Nd2O3 + 3 HfI4 -> 4 NdI3 + 3 HfO2   -6.63 ± 0.4 eV
Ag2Se + ZnTe -> Ag2Te + ZnSe   -0.54 ± 0.15 eV
BeCl2 + ZnF2 -> BeF2 + ZnCl2   -1.88 ± 0.04 eV

# Numbers of O neighbours of Cs, 1690 sites with O alone

{"neighbours": "4", "share": "3%"}
{"neighbours": "5", "share": "6%"}
{"neighbours": "6", "share": "8%"}
{"neighbours": "7", "share": "4%"}
{"neighbours": "8", "share": "6%"}
{"neighbours": "9", "share": "5%"}
{"neighbours": "10", "share": "10%"}
{"neighbours": "11", "share": "10%"}
{"neighbours": "12", "share": "23%"}
{"neighbours": "13", "share": "7%"}
{"neighbours": "14", "share": "9%"}
{"neighbours": "15", "share": "5%"}
{"neighbours": "18", "share": "2%"}
{"neighbours": "other", "share": "3%"}

# Reactions of solids, 0 K

3 Cs2O + Sc2Se3 -> 3 Cs2Se + Sc2O3
Formation energies (eV): Cs2O -3.5160; Sc2Se3 -9.8493; Cs2Se -3.8755; Sc2O3 -19.9254.
ΔE = 3×(-3.8755) + 1×(-19.9254) − 3×(-3.5160) − 1×(-9.8493) ≈ -11.15 ± 0.4 eV

2 SrTe + HfBr4 -> 2 SrBr2 + HfTe2
Formation energies (eV): SrTe -4.043; HfBr4 -7.345; SrBr2 -7.359; HfTe2 -2.971.
ΔE = 2×(-7.359) + 1×(-2.971) − 2×(-4.043) − 1×(-7.345) ≈ -2.26 ± 0.3 eV

Ag2S + CdBr2 -> 2 AgBr + CdS
Formation energies (eV): Ag2S -0.309; CdBr2 -3.164; AgBr -0.974; CdS -1.602.
ΔE = 2×(-0.974) + 1×(-1.602) − 1×(-0.309) − 1×(-3.164) ≈ -0.08 ± 0.14 eV

2 CaO + HfF4 -> 2 CaF2 + HfO2
Formation energies (eV): CaO -6.584; HfF4 -20.118; CaF2 -12.776; HfO2 -11.631.
ΔE = 2×(-12.776) + 1×(-11.631) − 2×(-6.584) − 1×(-20.118) ≈ -3.90 ± 0.15 eV

3 MgSe + 2 LuBr3 -> 3 MgBr2 + Lu2Se3
Formation energies (eV): MgSe -3.044; LuBr3 -7.962; MgBr2 -5.306; Lu2Se3 -10.598.
ΔE = 3×(-5.306) + 1×(-10.598) − 3×(-3.044) − 2×(-7.962) ≈ -1.46 ± 0.4 eV

Mg3N2 + 2 ScCl3 -> 3 MgCl2 + 2 ScN
Formation energies (eV): Mg3N2 -4.5347; ScCl3 -9.8563; MgCl2 -6.6700; ScN -4.2714.
ΔE = 3×(-6.6700) + 2×(-4.2714) − 1×(-4.5347) − 2×(-9.8563) ≈ -4.31 ± 0.4 eV

2 LiI + BeBr2 -> 2 LiBr + BeI2
Formation energies (eV): LiI -2.82; BeBr2 -3.67; LiBr -3.57; BeI2 -2.18.
ΔE = 2×(-3.57) + 1×(-2.18) − 2×(-2.82) − 1×(-3.67) = -0.01 ± 0.05 eV

2 GaF3 + Y2Se3 -> Ga2Se3 + 2 YF3
Formation energies (eV): GaF3 -11.76; Y2Se3 -10.98; Ga2Se3 -3.71; YF3 -17.97.
ΔE = 1×(-3.71) + 2×(-17.97) − 2×(-11.76) − 1×(-10.98) = -5.15 ± 0.4 eV

# Mixtures of solids and their lowest-energy products at 0 K

3 Cs2O + Np2O5 ⟶ 2 Cs + 2 Cs2NpO4   -108 ± 7 kcal/mol
MgS + 2 K ⟶ Mg + K2S   -6 ± 3 kcal/mol
NiCl2 + CdCl2: no products of lower energy found

# Reactions of solids, 0 K

2 Cs2O + HfS2 → 2 Cs2S + HfO2   -6.75 ± 0.2 eV
3 CdO + Nd2Te3 → 3 CdTe + Nd2O3   -5.31 ± 0.3 eV
Sr3N2 + 3 CdTe → 3 SrTe + Cd3N2   -3.61 ± 0.4 eV
3 Cs2Te + 2 ScCl3 → 6 CsCl + Sc2Te3   -4.02 ± 0.5 eV
2 Ag2O + ZrI4 → 4 AgI + ZrO2   -8.09 ± 0.18 eV
3 Li2S + Nd2Se3 → 3 Li2Se + Nd2S3   -0.26 ± 0.4 eV

3 Cs2O + 2 ScBr3 → 6 CsBr + Sc2O3
Formation energies (kJ/mol): Cs2O -339.2; ScBr3 -711.1; CsBr -400.1; Sc2O3 -1922.5.
ΔE = 6×(-400.1) + 1×(-1922.5) − 3×(-339.2) − 2×(-711.1) ≈ -1883 ± 30 kJ/mol

SrCl2 + BaSe → SrSe + BaCl2
Formation energies (kJ/mol): SrCl2 -837; BaSe -462; SrSe -459; BaCl2 -865.
ΔE = 1×(-459) + 1×(-865) − 1×(-837) − 1×(-462) = -25 ± 14 kJ/mol

2 Ag3N + 3 CdSe → 3 Ag2Se + Cd3N2
Formation energies (kJ/mol): Ag3N 318.7; CdSe -145.3; Ag2Se -41.4; Cd3N2 228.5.
ΔE = 3×(-41.4) + 1×(228.5) − 2×(318.7) − 3×(-145.3) ≈ -97 ± 50 kJ/mol

2 MgCl2 + HfTe2 → 2 MgTe + HfCl4
Formation energies (kJ/mol): MgCl2 -644; HfTe2 -287; MgTe -208; HfCl4 -1003.
ΔE = 2×(-208) + 1×(-1003) − 2×(-644) − 1×(-287) = 156 ± 30 kJ/mol

2 Cs2O + ZrTe2 ⟶ 2 Cs2Te + ZrO2   -833 ± 30 kJ/mol
3 SrTe + 2 ScBr3 ⟶ 3 SrBr2 + Sc2Te3   -228 ± 40 kJ/mol
CaSe + CdBr2 ⟶ CaBr2 + CdSe   -65 ± 14 kJ/mol
2 NaF + Cs2Te ⟶ Na2Te + 2 CsF   75 ± 20 kJ/mol
2 Gd2S3 + 3 ZrTe2 ⟶ 2 Gd2Te3 + 3 ZrS2   108 ± 60 kJ/mol
3 KBr + AlI3 ⟶ 3 KI + AlBr3   -20 ± 7 kJ/mol
3 Na2Se + Ga2Te3 ⟶ 3 Na2Te + Ga2Se3   -24 ± 40 kJ/mol
MgI2 + CdF2 ⟶ MgF2 + CdI2   -260 ± 4 kJ/mol